# Relaxed crystal structure (computed, ±1.2 kcal/mol per atom)

### AlSi
Space group Pm-3m (No. 221), 2 atoms in the conventional cell
Cell: a = 3.145 Å
Al ×1 at 0.5000 0.5000 0.5000
Si ×1 at 0.0000 0.0000 0.0000
Volume 31.1 Å³ per formula unit, formation energy 15 kcal/mol
Same arrangement of atoms: MgSn, RbN, PrN, NaCl